Crystal structures (computed, machine-learned potential, ±1.2 kcal/mol per atom)

### Ce2Rh3Pd3
Space group Pmmm (No. 47), 8 atoms in the conventional cell
Cell: a = 4.046 Å, b = 4.128 Å, c = 7.927 Å
Ce ×2 at 0.5000 0.5000 0.2453; neighbours 6 Rh at 2.81–2.86 Å, 6 Pd at 2.89 Å, 6 Ce at 3.89–4.13 Å
Pd ×2 at 0.0000 0.0000 0.2501; neighbours 2 Pd at 2.83 Å, 6 Rh at 2.83–2.86 Å, 4 Ce at 2.89 Å
Pd ×1 at 0.5000 0.0000 0.5000; neighbours 4 Pd at 2.83 Å, 4 Ce at 2.89 Å, 4 Rh at 2.89 Å
Rh ×1 at 0.5000 0.0000 0.0000; neighbours 4 Pd at 2.83 Å, 4 Ce at 2.84 Å, 4 Rh at 2.89 Å
Rh ×1 at 0.0000 0.5000 0.5000; neighbours 4 Ce at 2.86 Å, 8 Pd at 2.86–2.89 Å
Rh ×1 at 0.0000 0.5000 0.0000; neighbours 4 Ce at 2.81 Å, 4 Pd at 2.86 Å, 4 Rh at 2.89 Å
Volume 132.4 Å³ per formula unit, formation energy -137 kcal/mol

---

### Ce8Pd24Sb
Space group Pm-3m (No. 221), 33 atoms in the conventional cell
Cell: a = 8.412 Å
Ce ×8 at 0.2500 0.2500 0.7500; neighbours 12 Pd at 2.98–3.02 Å, 1 Sb at 3.64 Å, 6 Ce at 4.21 Å
Sb ×1 at 0.5000 0.5000 0.5000; neighbours 6 Pd at 2.65 Å, 8 Ce at 3.64 Å
Pd ×6 at 0.5000 0.5000 0.8145; neighbours 1 Sb at 2.65 Å, 5 Pd at 2.74–3.12 Å, 4 Ce at 3.02 Å
Pd ×12 at 0.2325 0.5000 0.0000; neighbours 8 Pd at 2.74–3.18 Å, 4 Ce at 2.98 Å
Pd ×6 at 0.7556 0.0000 0.0000; neighbours 8 Pd at 2.91 Å, 4 Ce at 2.98 Å
Volume 595.3 Å³ per formula unit, formation energy -683 kcal/mol

---

### CePdSb2
Space group P4/nmm (No. 129), 8 atoms in the conventional cell, origin choice 2
Cell: a = 4.408 Å, c = 9.835 Å
Ce ×2 at 0.2500 0.2500 0.7467; neighbours 9 Sb at 3.24–3.96 Å, 4 Pd at 3.28 Å, 4 Ce at 4.41 Å
Sb ×2 at 0.7500 0.2500 0.0000; neighbours 4 Sb at 3.12 Å, 4 Ce at 3.33 Å
Sb ×2 at 0.2500 0.2500 0.3436; neighbours 4 Pd at 2.69 Å, 5 Ce at 3.24–3.96 Å
Pd ×2 at 0.7500 0.2500 0.5000; neighbours 4 Sb at 2.69 Å, 4 Pd at 3.12 Å, 4 Ce at 3.28 Å
Volume 95.5 Å³ per formula unit, formation energy -94 kcal/mol
Same arrangement of atoms: TmCuSb2, PrNiSb2, UCoAs2, UNiAs2

---

### CePd2Sb2
Space group P4/nmm (No. 129), 10 atoms in the conventional cell, origin choice 2
Cell: a = 4.577 Å, c = 10.480 Å
Ce ×2 at 0.2500 0.2500 0.2401; neighbours 9 Pd at 3.40–4.06 Å, 9 Sb at 3.45–3.85 Å, 4 Ce at 4.58 Å
Sb ×2 at 0.2500 0.7500 0.5000; neighbours 4 Pd at 2.65 Å, 4 Sb at 3.24 Å, 4 Ce at 3.56 Å
Sb ×2 at 0.2500 0.2500 0.8726; neighbours 5 Pd at 2.57–2.65 Å, 5 Ce at 3.45–3.85 Å
Pd ×2 at 0.2500 0.7500 0.0000; neighbours 4 Sb at 2.65 Å, 4 Pd at 3.24 Å, 4 Ce at 3.40 Å
Pd ×2 at 0.2500 0.2500 0.6278; neighbours 5 Sb at 2.57–2.65 Å, 5 Ce at 3.52–4.06 Å
Volume 109.8 Å³ per formula unit, formation energy -111 kcal/mol
Same arrangement of atoms: SrPd2Sb2, NdNi2Sn2, CeRh2Sn2, TbNi2Sb2

---

### Ce3Pd6Sb5
Space group Pmmn (No. 59), 28 atoms in the conventional cell, origin choice 2
Cell: a = 4.403 Å, b = 13.353 Å, c = 10.034 Å
Ce ×4 at 0.7500 0.0751 0.7532; neighbours 8 Pd at 3.24–3.60 Å, 8 Sb at 3.25–3.85 Å, 4 Ce at 4.34–4.67 Å
Ce ×2 at 0.7500 0.7500 0.7571; neighbours 7 Sb at 3.28–4.19 Å, 10 Pd at 3.31–3.60 Å, 4 Ce at 4.34–4.40 Å
Sb ×4 at 0.7500 0.8770 0.4767; neighbours 5 Pd at 2.65–2.78 Å, 4 Ce at 3.25–3.83 Å
Sb ×4 at 0.7500 0.0858 0.1362; neighbours 5 Pd at 2.60–2.68 Å, 5 Ce at 3.27–3.85 Å
Sb ×2 at 0.7500 0.7500 0.1750; neighbours 4 Pd at 2.69–2.71 Å, 5 Ce at 3.29–4.19 Å
Pd ×4 at 0.7500 0.9087 0.0102; neighbours 4 Sb at 2.65–2.69 Å, 4 Pd at 3.06–3.29 Å, 4 Ce at 3.24–3.40 Å
Pd ×4 at 0.2500 0.9310 0.6059; neighbours 4 Sb at 2.60–2.69 Å, 1 Pd at 2.75 Å, 5 Ce at 3.28–3.60 Å
Pd ×2 at 0.2500 0.7500 0.4745; neighbours 2 Pd at 2.75 Å, 4 Sb at 2.78 Å, 4 Ce at 3.27–3.59 Å
Pd ×2 at 0.2500 0.7500 0.0172; neighbours 4 Sb at 2.68–2.71 Å, 4 Pd at 3.06 Å, 4 Ce at 3.28–3.41 Å
Volume 295.0 Å³ per formula unit, formation energy -336 kcal/mol

---

### Ce2Pd9Sb3
Space group Cmcm (No. 63), 56 atoms in the conventional cell
Cell: a = 13.709 Å, b = 7.977 Å, c = 9.276 Å
Ce ×8 at 0.1540 0.8278 0.7500; neighbours 11 Pd at 3.04–3.56 Å, 6 Sb at 3.42–3.56 Å, 3 Ce at 4.22–4.78 Å
Sb ×4 at 0.5000 0.5000 0.0000; neighbours 8 Pd at 2.60–2.83 Å, 4 Ce at 3.42 Å
Sb ×8 at 0.1769 0.5000 0.5000; neighbours 8 Pd at 2.58–2.78 Å, 4 Ce at 3.51–3.56 Å
Pd ×8 at 0.0000 0.6677 0.5298; neighbours 3 Sb at 2.67–2.78 Å, 8 Pd at 2.73–3.09 Å, 2 Ce at 3.20 Å
Pd ×8 at 0.9020 0.4587 0.7500; neighbours 2 Sb at 2.58 Å, 8 Pd at 2.69–3.09 Å, 2 Ce at 3.04–3.56 Å
Pd ×16 at 0.3288 0.3291 0.4130; neighbours 3 Sb at 2.62–2.83 Å, 6 Pd at 2.80–3.17 Å, 3 Ce at 3.10–3.14 Å
Pd ×4 at 0.0000 0.1482 0.7500; neighbours 2 Sb at 2.60 Å, 8 Pd at 2.80–2.98 Å, 2 Ce at 3.31 Å
Volume 253.6 Å³ per formula unit, formation energy -268 kcal/mol

* * *

Crystal structures (±0.05 eV per atom)

Ce2Pd3Si5
Space group Ibam (No. 72), 40 atoms in the conventional cell
Cell: a = 9.922 Å, b = 11.749 Å, c = 5.952 Å
Ce ×8; neighbours 10 Si at 3.06–3.25 Å, 7 Pd at 3.17–3.40 Å, 4 Ce at 4.15–4.23 Å
Si ×8; neighbours 3 Pd at 2.42–2.49 Å, 2 Si at 2.48 Å, 4 Ce at 3.06–3.20 Å
Si ×8; neighbours 3 Pd at 2.44–2.65 Å, 2 Si at 2.48 Å, 4 Ce at 3.24 Å
Si ×4; neighbours 4 Pd at 2.45 Å, 4 Ce at 3.14 Å
Pd ×4; neighbours 6 Si at 2.49–2.65 Å, 2 Pd at 2.98 Å, 4 Ce at 3.38 Å
Pd ×8; neighbours 5 Si at 2.42–2.45 Å, 5 Ce at 3.17–3.40 Å
Volume 173.5 Å³ per formula unit, formation energy -8.90 eV per formula unit

Ce2Pd21Si6
Space group Fm-3m (No. 225), 116 atoms in the conventional cell
Cell: a = 12.090 Å
Ce ×8; neighbours 16 Pd at 2.83–3.30 Å
Si ×24; neighbours 8 Pd at 2.36–2.46 Å
Pd ×4; neighbours 12 Pd at 2.95 Å
Pd ×32; neighbours 3 Si at 2.46 Å, 9 Pd at 2.78–3.00 Å, 1 Ce at 2.83 Å
Pd ×48; neighbours 2 Si at 2.36 Å, 10 Pd at 2.65–3.00 Å, 2 Ce at 3.30 Å
Volume 441.8 Å³ per formula unit, formation energy -22.19 eV per formula unit